## Crystal structures (computed, ±0.05 eV per atom)

Ti2C
Space group Fd-3m (No. 227), 48 atoms in the conventional cell, origin choice 2
Cell: a = 8.587 Å
Ti ×32 at 0.0051 0.7449 0.0051
C ×16 at 0.2500 0.7500 0.0000
Volume 39.6 Å³ per formula unit, formation energy -2.03 eV per formula unit

TiC3
Space group Pmm2 (No. 25), 4 atoms in the conventional cell
Cell: a = 2.645 Å, b = 3.081 Å, c = 5.535 Å
Ti ×1 at 0.5000 0.5000 0.0618
C ×1 at 0.0000 0.0000 0.0073
C ×1 at 0.0000 0.5000 0.4518
C ×1 at 0.5000 0.5000 0.4791
Volume 45.1 Å³ per formula unit, formation energy 2.75 eV per formula unit

Ti3C
Space group Pm-3m (No. 221), 4 atoms in the conventional cell
Cell: a = 3.702 Å
Ti ×3 at 0.5000 0.0000 0.0000
C ×1 at 0.5000 0.5000 0.5000
Volume 50.7 Å³ per formula unit, formation energy 1.66 eV per formula unit